# Crystal structure (calculated, machine-learned potential, ±3 kJ/mol per atom)

MgMo3WSe2S6
Space group P1 (No. 1), 13 atoms in the conventional cell
Cell: a = 3.179 Å, b = 3.179 Å, c = 37.221 Å, α = 88.92 °, β = 88.20 °, γ = 60.00 °
Mg ×1 at 0.0174 0.5347 0.5557; neighbours 1 S at 2.75 Å, 1 Se at 2.84 Å
Mo ×1 at 0.4989 0.8908 0.1112; neighbours 6 S at 2.40 Å
Mo ×1 at 0.1080 0.5507 0.2752; neighbours 6 S at 2.40 Å
Mo ×1 at 0.6423 0.1954 0.6780; neighbours 6 Se at 2.50 Å
W ×1 at 0.3891 0.8741 0.4396; neighbours 6 S at 2.41 Å
Se ×1 at 0.9598 0.5265 0.7237; neighbours 3 Mo at 2.50 Å
Se ×1 at 0.9914 0.5310 0.6321; neighbours 3 Mo at 2.51 Å, 1 Mg at 2.84 Å
S ×1 at 0.4270 0.8820 0.3170; neighbours 3 Mo at 2.40 Å
S ×1 at 0.1800 0.5595 0.0695; neighbours 3 Mo at 2.40 Å
S ×1 at 0.0701 0.5429 0.3977; neighbours 3 W at 2.41 Å
S ×1 at 0.1512 0.5554 0.1530; neighbours 3 Mo at 2.40 Å
S ×1 at 0.0413 0.5387 0.4817; neighbours 3 W at 2.41 Å, 1 Mg at 2.75 Å
S ×1 at 0.4557 0.8861 0.2335; neighbours 3 Mo at 2.40 Å
Volume 325.7 Å³ per formula unit, formation energy -988 kJ/mol